Reaction energies between solids at 0 K (computed, machine-learned potential)

CaSe + CdI2 -> CaI2 + CdSe   -7 ± 3 kcal/mol
4 AgCl + ZrS2 -> 2 Ag2S + ZrCl4   -8 ± 6 kcal/mol
3 SrBr2 + Gd2Te3 -> 3 SrTe + 2 GdBr3   31 ± 10 kcal/mol
2 MgS + ZrF4 -> 2 MgF2 + ZrS2   -40 ± 5 kcal/mol
2 RbF + BaI2 -> 2 RbI + BaF2   -37 ± 1.2 kcal/mol
3 Rb2O + Nd2Se3 -> 3 Rb2Se + Nd2O3   -205 ± 10 kcal/mol